## Crystal structures (calculated, from a machine-learned potential, ±3 kJ/mol per atom)

### PbBiAsO5
Space group C2/m (No. 12), 32 atoms in the conventional cell
Cell: a = 13.257 Å, b = 5.466 Å, c = 6.992 Å, β = 112.79 °
Bi ×4 at 0.0128 0.0000 0.7549; neighbours 5 O at 2.15–2.42 Å
As ×4 at 0.1616 0.5000 0.1527; neighbours 4 O at 1.68–1.70 Å
Pb ×4 at 0.3374 0.0000 0.3706; neighbours 9 O at 2.46–2.96 Å
O ×4 at 0.2042 0.0000 0.8069; neighbours 1 As at 1.69 Å, 1 Bi at 2.42 Å, 2 Pb at 2.96 Å
O ×8 at 0.1411 0.7483 0.2786; neighbours 1 As at 1.70 Å, 1 Bi at 2.40 Å, 2 Pb at 2.72–2.79 Å
O ×4 at 0.0827 0.5000 0.8987; neighbours 1 As at 1.68 Å, 1 Pb at 2.49 Å
O ×4 at 0.0000 0.7643 0.5000; neighbours 2 Bi at 2.15 Å, 2 Pb at 2.46 Å
Volume 116.8 Å³ per formula unit, formation energy −1084 kJ/mol

---

### PbBi6As4O20
Space group P-1 (No. 2), 31 atoms in the conventional cell
Cell: a = 7.058 Å, b = 7.774 Å, c = 9.331 Å, α = 106.86 °, β = 94.17 °, γ = 111.84 °
Bi ×2 at 0.3362 0.1239 0.5146; neighbours 6 O at 2.15–2.84 Å
Bi ×2 at 0.4349 0.7907 0.0769; neighbours 8 O at 2.23–2.83 Å
Bi ×2 at 0.8017 0.2912 0.3309; neighbours 6 O at 2.12–2.77 Å
As ×2 at 0.0498 0.2735 0.7589; neighbours 4 O at 1.68–1.70 Å
As ×2 at 0.3490 0.4017 0.2616; neighbours 4 O at 1.68 Å
Pb ×1 at 0.0000 0.0000 0.0000; neighbours 8 O at 2.49–2.87 Å
O ×2 at 0.1204 0.2450 0.2811; neighbours 1 As at 1.68 Å, 1 Bi at 2.46 Å, 1 Pb at 2.61 Å
O ×2 at 0.1556 0.5214 0.8353; neighbours 1 As at 1.68 Å, 2 Bi at 2.38–2.63 Å
O ×2 at 0.6653 0.0928 0.1044; neighbours 3 Bi at 2.12–2.32 Å, 1 Pb at 2.87 Å
O ×2 at 0.5533 0.0313 0.3682; neighbours 4 Bi at 2.15–2.67 Å
O ×2 at 0.3651 0.6336 0.3157; neighbours 1 As at 1.68 Å, 2 Bi at 2.31–2.83 Å
O ×2 at 0.2308 0.1780 0.7577; neighbours 1 As at 1.70 Å, 2 Bi at 2.41–2.61 Å
O ×2 at 0.5462 0.3941 0.3692; neighbours 1 As at 1.69 Å, 2 Bi at 2.24–2.84 Å
O ×2 at 0.0575 0.8005 0.4284; neighbours 1 As at 1.69 Å, 2 Bi at 2.40–2.77 Å
O ×2 at 0.1285 0.8285 0.1457; neighbours 1 As at 1.68 Å, 1 Bi at 2.40 Å, 1 Pb at 2.49 Å
O ×2 at 0.3533 0.3206 0.0739; neighbours 1 As at 1.69 Å, 1 Bi at 2.35 Å, 1 Pb at 2.65 Å
Volume 445.3 Å³ per formula unit, formation energy −4252 kJ/mol